Ga6SnTe10 polymorphs (calculated, machine-learned potential, ±7 meV/atom)

a) C2, 525.7 Å³ per formula unit, energy above the lowest 1 meV/atom
   Ga: 4 Te at 2.56–2.70 Å
   Sn: 6 Te at 3.11–3.40 Å
   Te: 2 to 3 Ga at 2.56–2.70 Å, 0 to 2 Sn at 3.11–3.40 Å
b) P3_121, 526.0 Å³ per formula unit, energy above the lowest 0 meV/atom
   Ga: 4 Te at 2.56–2.71 Å
   Sn: 6 Te at 3.07–3.36 Å
   Te: 2 to 3 Ga at 2.56–2.71 Å, 0 to 2 Sn at 3.07–3.36 Å

* * *

GaAs polymorphs (±1.3 kJ/mol)

A) F-43m, 45.1 Å³ per formula unit, energy above the lowest 0.0 kJ/mol
   Ga: 4 As at 2.45 Å
   As: 4 Ga at 2.45 Å
B) P1, 44.6 Å³ per formula unit, energy above the lowest 40.3 kJ/mol
   Ga: 3 to 5 As at 2.35–2.79 Å, 0 to 1 Ga at 2.49 Å
   As: 3 to 4 Ga at 2.35–2.79 Å, 0 to 1 As at 2.52 Å
C) I-4m2, 36.9 Å³ per formula unit, energy above the lowest 81.5 kJ/mol
   Ga: 4 As at 2.63 Å, 2 Ga at 2.90 Å
   As: 4 Ga at 2.63 Å
D) P4/mmm, 38.5 Å³ per formula unit, energy above the lowest 102.9 kJ/mol
   Ga: 4 Ga at 2.68 Å, 2 As at 2.68 Å
   As: 4 As at 2.68 Å, 2 Ga at 2.68 Å
E) P1, 45.7 Å³ per formula unit, energy above the lowest 81.2 kJ/mol
   Ga: 1 to 4 As at 2.36–2.97 Å, 0 to 4 Ga at 2.42–3.04 Å
   As: 0 to 3 As at 2.42–2.53 Å, 0 to 5 Ga at 2.36–2.97 Å
F) P1, 45.2 Å³ per formula unit, energy above the lowest 87.5 kJ/mol
   Ga: 1 to 4 As at 2.38–3.01 Å, 0 to 4 Ga at 2.44–3.02 Å
   As: 0 to 3 As at 2.42–2.55 Å, 0 to 6 Ga at 2.38–3.01 Å
G) P1, 45.3 Å³ per formula unit, energy above the lowest 92.5 kJ/mol
   Ga: 0 to 4 As at 2.38–2.84 Å, 0 to 6 Ga at 2.44–3.05 Å
   As: 0 to 3 As at 2.40–2.82 Å, 0 to 5 Ga at 2.38–2.84 Å
H) P1, 44.3 Å³ per formula unit, energy above the lowest 86.5 kJ/mol
   Ga: 1 to 4 As at 2.36–3.01 Å, 0 to 5 Ga at 2.43–3.04 Å
   As: 0 to 5 Ga at 2.36–3.01 Å, 0 to 3 As at 2.39–2.55 Å

* * *

GaBr2 polymorphs (±1.9 kJ/mol)

a) Pnna, 91.6 Å³ per formula unit, energy above the lowest 0.0 kJ/mol; a = 7.484 Å, b = 9.850 Å, c = 9.940 Å
   Ga (0.750, 0.000, 0.680): 4 Br at 2.33 Å
   Ga (0.157, 0.250, 0.750): no near neighbours
   Br (0.835, 0.185, 0.549): 1 Ga at 2.33 Å
   Br (0.503, 0.045, 0.816): 1 Ga at 2.34 Å

b) R3c, 92.6 Å³ per formula unit, energy above the lowest 1.4 kJ/mol; a = 21.189 Å, c = 8.578 Å
   Ga (0.882, 0.542, 0.746): no near neighbours
   Ga (0.816, 0.800, 0.383): 4 Br at 2.32–2.34 Å
   Br (0.928, 0.881, 0.496): 1 Ga at 2.32 Å
   Br (0.159, 0.780, 0.403): 1 Ga at 2.34 Å
   Br (0.750, 0.550, 0.553): 1 Ga at 2.33 Å
   Br (0.726, 0.735, 0.570): 1 Ga at 2.34 Å

* * *

GaFeN2 polymorphs (±7 meV/atom)

1) Pbca, 47.2 Å³ per formula unit, relative energy 136 meV/atom; a = 5.268 Å, b = 10.761 Å, c = 13.327 Å
   Ga (0.139, 0.040, 0.185): 4 N at 1.92–1.95 Å
   Ga (0.310, 0.291, 0.062): 4 N at 1.91–1.98 Å
   Fe (0.174, 0.957, 0.440): 4 N at 1.92–2.02 Å, 2 Fe at 2.55–2.60 Å
   Fe (0.303, 0.289, 0.305): 4 N at 1.95–2.08 Å, 1 Fe at 2.55 Å
   N (0.206, 0.477, 0.305): 2 Fe at 1.92–2.08 Å, 2 Ga at 1.92–1.95 Å
   N (0.178, 0.284, 0.443): 2 Ga at 1.91–1.94 Å, 2 Fe at 1.95–2.02 Å
   N (0.205, 0.463, 0.068): 2 Fe at 1.92–2.00 Å, 2 Ga at 1.93 Å
   N (0.152, 0.221, 0.184): 2 Fe at 1.95–1.98 Å, 2 Ga at 1.95–1.98 Å

2) Pna2_1, 46.0 Å³ per formula unit, relative energy 0 meV/atom; a = 5.543 Å, b = 6.421 Å, c = 5.174 Å
   Ga (0.083, 0.875, 0.004): 4 N at 1.94 Å
   Fe (0.083, 0.375, 0.003): 4 N at 1.96 Å
   N (0.082, 0.877, 0.382): 2 Ga at 1.94 Å, 2 Fe at 1.96 Å
   N (0.085, 0.373, 0.382): 2 Ga at 1.94 Å, 2 Fe at 1.96 Å

3) I-42d, 45.9 Å³ per formula unit, relative energy 5 meV/atom; a = 4.518 Å, c = 8.999 Å
   Ga (0.000, 0.500, 0.750): 4 N at 1.95 Å
   Fe (0.500, 0.000, 0.750): 4 N at 1.96 Å
   N (0.248, 0.750, 0.625): 2 Ga at 1.95 Å, 2 Fe at 1.96 Å

* * *

GaFeO3 polymorphs (±3 kJ/mol)

a) Cm, 76.7 Å³ per formula unit, energy above the lowest 88.0 kJ/mol; a = 11.135 Å, b = 3.146 Å, c = 4.850 Å, β = 115.5 °
   Ga: 4 O at 1.78–1.87 Å
   Fe: 4 O at 1.77–1.93 Å
   O: 1 to 2 Ga at 1.78–1.87 Å, 1 to 2 Fe at 1.77–1.93 Å

b) Pna2_1, 51.4 Å³ per formula unit, energy above the lowest 0.0 kJ/mol; a = 5.071 Å, b = 8.679 Å, c = 9.344 Å
   Ga: 4 to 6 O at 1.82–2.03 Å
   Fe: 6 O at 1.88–2.34 Å
   O: 0 to 3 Ga at 1.82–2.03 Å, 1 to 3 Fe at 1.88–2.34 Å

c) Amm2, 71.4 Å³ per formula unit, energy above the lowest 49.1 kJ/mol; a = 2.978 Å, b = 5.556 Å, c = 8.630 Å
   Ga: 4 O at 1.82 Å
   Fe: 5 O at 1.92–1.97 Å
   O: 1 to 2 Ga at 1.82 Å, 1 to 2 Fe at 1.92–1.97 Å

d) P1, 51.4 Å³ per formula unit, energy above the lowest 1.9 kJ/mol; a = 5.069 Å, b = 8.692 Å, c = 9.337 Å, α = 89.9 °, β = 89.9 °, γ = 89.9 °
   Ga: 4 to 6 O at 1.82–2.33 Å
   Fe: 6 O at 1.88–2.35 Å
   O: 0 to 4 Fe at 1.88–2.35 Å, 0 to 3 Ga at 1.82–2.33 Å

* * *

GaGe3 polymorphs (±0.6 kcal/mol)

a) P6_3/mmc, 73.6 Å³ per formula unit, relative energy 0.0 kcal/mol; a = 5.878 Å, c = 4.921 Å
   Ga (0.667, 0.333, 0.250): 12 Ge at 2.94–2.99 Å
   Ge (0.332, 0.166, 0.750): 4 Ga at 2.94–2.99 Å
b) Fm-3m, 73.6 Å³ per formula unit, relative energy 0.8 kcal/mol; a = 6.653 Å
   Ga (0.500, 0.000, 0.000): 8 Ge at 2.88 Å
   Ge (0.250, 0.250, 0.750): 4 Ga at 2.88 Å
   Ge (0.000, 0.000, 0.000): no near neighbours
c) Pm-3m, 74.1 Å³ per formula unit, relative energy 0.0 kcal/mol; a = 4.200 Å
   Ga (0.000, 0.000, 0.000): 12 Ge at 2.97 Å
   Ge (0.000, 0.500, 0.500): 4 Ga at 2.97 Å